## Crystal structures (computed, ±0.05 eV/atom)

DyMn6Sn4Ge2
Space group P6/mmm (No. 191), 13 atoms in the conventional cell
Cell: a = 5.356 Å, c = 8.687 Å
Dy ×1 at 0.0000 0.0000 0.0000; neighbours 2 Sn at 2.92 Å, 6 Ge at 3.09 Å, 12 Mn at 3.36 Å
Mn ×6 at 0.5000 0.0000 0.2336; neighbours 2 Ge at 2.55 Å, 4 Mn at 2.68 Å, 4 Sn at 2.78–2.82 Å, 2 Dy at 3.36 Å
Sn ×2 at 0.3333 0.6667 0.5000; neighbours 6 Mn at 2.78 Å, 9 Sn at 3.09–3.41 Å
Sn ×2 at 0.0000 0.0000 0.3356; neighbours 6 Mn at 2.82 Å, 7 Sn at 2.86–3.41 Å, 1 Dy at 2.92 Å
Ge ×2 at 0.3333 0.6667 0.0000; neighbours 6 Mn at 2.55 Å, 3 Dy at 3.09 Å
Volume 215.8 Å³ per formula unit, formation energy -0.301 eV/atom

Li2FeVP2O8
Space group P2_1/m (No. 11), 28 atoms in the conventional cell
Cell: a = 4.667 Å, b = 5.966 Å, c = 10.275 Å, β = 90.15 °
Li ×2 at 0.5000 0.0000 0.0000; neighbours 6 O at 2.07–2.17 Å
Li ×2 at 0.0000 0.0000 0.5000; neighbours 6 O at 2.08–2.15 Å
V ×2 at 0.0163 0.2500 0.2240; neighbours 6 O at 2.10–2.19 Å
Fe ×2 at 0.4714 0.2500 0.7221; neighbours 6 O at 2.06–2.21 Å
P ×2 at 0.9099 0.2500 0.9082; neighbours 4 O at 1.52–1.55 Å
P ×2 at 0.4185 0.7500 0.5920; neighbours 4 O at 1.52–1.56 Å
O ×2 at 0.2111 0.7500 0.9529; neighbours 1 P at 1.54 Å, 2 Li at 2.07 Å, 1 V at 2.10 Å
O ×2 at 0.2351 0.2500 0.9037; neighbours 1 P at 1.52 Å, 1 Fe at 2.17 Å, 2 Li at 2.17 Å
O ×2 at 0.7438 0.7500 0.5949; neighbours 1 P at 1.52 Å, 2 Li at 2.15 Å, 1 V at 2.17 Å
O ×2 at 0.7066 0.2500 0.5459; neighbours 1 P at 1.53 Å, 2 Li at 2.08 Å, 1 Fe at 2.12 Å
O ×4 at 0.7728 0.0453 0.8384; neighbours 1 P at 1.55 Å, 1 Li at 2.11 Å, 1 V at 2.12 Å, 1 Fe at 2.21 Å
O ×4 at 0.2833 0.5459 0.6636; neighbours 1 P at 1.56 Å, 1 Fe at 2.06 Å, 1 Li at 2.15 Å, 1 V at 2.19 Å
Volume 143.1 Å³ per formula unit, formation energy -2.471 eV/atom

NiTb7I12
Space group R-3 (No. 148), 60 atoms in the conventional cell
Cell: a = 15.322 Å, c = 10.466 Å
Tb ×18 at 0.9558 0.1145 0.1451; neighbours 5 I at 3.09–3.25 Å
Tb ×3 at 0.0000 0.0000 0.5000; neighbours 6 I at 3.06 Å
Ni ×3 at 0.3333 0.6667 0.6667
I ×18 at 0.7470 0.6500 0.3290; neighbours 3 Tb at 3.09–3.25 Å
I ×18 at 0.1343 0.1866 0.3397; neighbours 3 Tb at 3.06–3.14 Å
Volume 709.2 Å³ per formula unit, formation energy -1.391 eV/atom

Cu3PO7
Space group Pbca (No. 61), 88 atoms in the conventional cell
Cell: a = 6.667 Å, b = 10.765 Å, c = 13.836 Å
Cu ×8 at 0.3107 0.5093 0.6338; neighbours 4 O at 1.80–1.86 Å
Cu ×8 at 0.0935 0.6775 0.7416; neighbours 4 O at 1.83–1.87 Å
Cu ×8 at 0.3824 0.5915 0.9492; neighbours 5 O at 1.79–2.21 Å
P ×8 at 0.2874 0.8648 0.8838; neighbours 4 O at 1.52–1.56 Å
O ×8 at 0.4145 0.7574 0.9193; neighbours 1 P at 1.52 Å, 1 Cu at 1.85 Å
O ×8 at 0.1653 0.9230 0.9690; neighbours 1 P at 1.56 Å, 2 Cu at 1.86–2.21 Å
O ×8 at 0.4203 0.9729 0.8492; neighbours 1 P at 1.54 Å, 1 Cu at 1.85 Å
O ×8 at 0.1452 0.8252 0.8031; neighbours 1 P at 1.53 Å, 1 Cu at 1.84 Å
O ×8 at 0.0448 0.5487 0.6588; neighbours 3 Cu at 1.83–1.90 Å
O ×8 at 0.3482 0.6613 0.6946; neighbours 3 Cu at 1.83–1.87 Å
O ×8 at 0.2321 0.8794 0.5543; neighbours 2 Cu at 1.79 Å
Volume 124.1 Å³ per formula unit, formation energy -1.057 eV/atom

RbMg14BiO16
Space group P4/mmm (No. 123), 32 atoms in the conventional cell
Cell: a = 8.685 Å, c = 4.471 Å
Rb ×1 at 0.5000 0.5000 0.0000; neighbours 6 O at 2.24–2.42 Å
Mg ×2 at 0.5000 0.0000 0.0000; neighbours 6 O at 1.92–2.24 Å
Mg ×4 at 0.5000 0.7515 0.5000; neighbours 6 O at 2.16–2.25 Å
Mg ×4 at 0.0000 0.7338 0.5000; neighbours 6 O at 2.03–2.31 Å
Mg ×4 at 0.7426 0.7426 0.0000; neighbours 6 O at 2.13–2.24 Å
Bi ×1 at 0.0000 0.0000 0.0000; neighbours 6 O at 2.24–2.28 Å
O ×4 at 0.7791 0.5000 0.0000; neighbours 5 Mg at 1.92–2.25 Å, 1 Rb at 2.42 Å
O ×4 at 0.7378 0.0000 0.0000; neighbours 5 Mg at 2.07–2.24 Å, 1 Bi at 2.28 Å
O ×4 at 0.7520 0.7520 0.5000; neighbours 6 Mg at 2.16–2.24 Å
O ×1 at 0.5000 0.5000 0.5000; neighbours 4 Mg at 2.18 Å, 2 Rb at 2.24 Å
O ×2 at 0.5000 0.0000 0.5000; neighbours 6 Mg at 2.03–2.24 Å
O ×1 at 0.0000 0.0000 0.5000; neighbours 2 Bi at 2.24 Å, 4 Mg at 2.31 Å
Volume 337.3 Å³ per formula unit, formation energy -2.621 eV/atom

CeCuSi2
Space group P2_1/m (No. 11), 8 atoms in the conventional cell
Cell: a = 4.202 Å, b = 4.032 Å, c = 8.696 Å, β = 103.56 °
Ce ×2 at 0.0993 0.2500 0.7066; neighbours 10 Si at 3.12–3.35 Å, 5 Cu at 3.13–3.74 Å, 6 Ce at 4.03–4.20 Å
Cu ×2 at 0.3396 0.2500 0.1485; neighbours 5 Si at 2.35–2.43 Å, 5 Ce at 3.13–3.74 Å
Si ×2 at 0.7694 0.2500 0.0038; neighbours 4 Cu at 2.40–2.43 Å, 4 Ce at 3.17–3.35 Å
Si ×2 at 0.4633 0.2500 0.4259; neighbours 1 Cu at 2.35 Å, 2 Si at 2.37 Å, 6 Ce at 3.12–3.17 Å
Volume 71.6 Å³ per formula unit, formation energy -0.648 eV/atom